Crystal structures (computed, ±5 kJ/mol per atom)

TbUTe4
Space group Imm2 (No. 44), 12 atoms in the conventional cell
Cell: a = 4.168 Å, b = 6.073 Å, c = 14.086 Å
Tb ×2 at 0.0000 0.0000 0.8609; neighbours 8 Te at 3.04–3.25 Å, 5 U at 3.89–4.85 Å, 2 Tb at 4.17 Å
U ×2 at 0.5000 0.5000 0.6373; neighbours 8 Te at 3.06–3.21 Å, 5 Tb at 3.89–4.85 Å, 2 U at 4.17 Å
Te ×2 at 0.0000 0.5000 0.7964; neighbours 2 U at 3.06 Å, 2 Tb at 3.17 Å
Te ×2 at 0.5000 0.0000 0.7037; neighbours 2 Tb at 3.04 Å, 2 U at 3.18 Å
Te ×4 at 0.0000 0.7496 0.5010; neighbours 2 Te at 3.03 Å, 2 U at 3.21 Å, 2 Tb at 3.25 Å
Volume 178.3 Å³ per formula unit, formation energy -727 kJ/mol

Li2FeO2F
Space group C2 (No. 5), 48 atoms in the conventional cell
Cell: a = 5.049 Å, b = 8.780 Å, c = 9.656 Å, β = 100.11 °
Li ×4 at 0.2533 0.0901 0.2451; neighbours 4 O at 1.98–2.19 Å, 2 F at 2.09 Å
Li ×4 at 0.2634 0.2529 0.7493; neighbours 4 O at 2.02–2.15 Å, 2 F at 2.16–2.18 Å
Li ×2 at 0.5000 0.4085 0.0000; neighbours 2 O at 2.02 Å, 4 F at 2.07 Å
Li ×4 at 0.7402 0.4023 0.7580; neighbours 4 O at 1.98–2.27 Å, 2 F at 2.06 Å
Li ×2 at 0.0000 0.2582 0.0000; neighbours 4 F at 1.99–2.14 Å, 2 O at 2.05 Å
Fe ×2 at 0.5000 0.2490 0.5000; neighbours 6 O at 2.01 Å
Fe ×2 at 0.5000 0.1105 0.0000; neighbours 2 O at 1.83 Å, 4 F at 2.05–2.14 Å
Fe ×2 at 0.0000 0.4164 0.5000; neighbours 6 O at 2.01 Å
Fe ×2 at 0.0000 0.0823 0.5000; neighbours 6 O at 2.01–2.02 Å
O ×4 at 0.3715 0.0828 0.6154; neighbours 3 Fe at 2.01 Å, 3 Li at 2.11–2.27 Å
O ×4 at 0.3767 0.2434 0.1202; neighbours 1 Fe at 1.83 Å, 5 Li at 1.98–2.05 Å
O ×4 at 0.6278 0.4157 0.3829; neighbours 3 Fe at 2.02 Å, 3 Li at 2.05–2.19 Å
O ×4 at 0.8742 0.2495 0.6172; neighbours 3 Fe at 2.02 Å, 3 Li at 2.10–2.15 Å
F ×4 at 0.1301 0.0778 0.8782; neighbours 1 Fe at 2.05 Å, 5 Li at 2.06–2.16 Å
F ×4 at 0.8845 0.4229 0.1185; neighbours 5 Li at 1.99–2.18 Å, 1 Fe at 2.14 Å
Volume 52.7 Å³ per formula unit, formation energy -1336 kJ/mol

LaYbTl2
Space group Fm-3m (No. 225), 16 atoms in the conventional cell
Cell: a = 7.750 Å
La ×4 at 0.5000 0.5000 0.5000; neighbours 8 Tl at 3.36 Å, 6 Yb at 3.87 Å
Yb ×4 at 0.0000 0.0000 0.0000; neighbours 8 Tl at 3.36 Å, 6 La at 3.87 Å
Tl ×8 at 0.2500 0.7500 0.7500; neighbours 4 Yb at 3.36 Å, 4 La at 3.36 Å
Volume 116.4 Å³ per formula unit, formation energy -213 kJ/mol
Same arrangement of atoms: CeTmIn2, LiYHg2, MgHfZn2, RbAcTe2


Crystal structures (±0.03 eV per atom)

### Ho5Mo36S48
Space group P-1 (No. 2), 89 atoms in the conventional cell
Cell: a = 11.064 Å, b = 11.271 Å, c = 14.279 Å, α = 74.76 °, β = 74.86 °, γ = 70.12 °
Ho ×2 at 0.6675 0.6673 0.3313; neighbours 8 S at 2.68–2.96 Å
Ho ×1 at 0.5000 0.5000 0.0000; neighbours 8 S at 2.68–2.95 Å
Ho ×2 at 0.1653 0.1673 0.3340; neighbours 8 S at 2.67–2.95 Å
Mo ×2 at 0.1015 0.5453 0.0666; neighbours 5 S at 2.39–2.56 Å, 4 Mo at 2.62–2.74 Å
Mo ×2 at 0.7687 0.2095 0.3984; neighbours 5 S at 2.40–2.56 Å, 4 Mo at 2.65–2.72 Å
Mo ×2 at 0.4388 0.8749 0.7329; neighbours 5 S at 2.39–2.55 Å, 4 Mo at 2.65–2.71 Å
Mo ×2 at 0.9569 0.3764 0.1115; neighbours 5 S at 2.39–2.56 Å, 4 Mo at 2.61–2.74 Å
Mo ×2 at 0.6225 0.0455 0.4454; neighbours 5 S at 2.40–2.57 Å, 4 Mo at 2.65–2.70 Å
Mo ×2 at 0.2920 0.7111 0.7798; neighbours 5 S at 2.40–2.56 Å, 4 Mo at 2.65–2.72 Å
Mo ×2 at 0.8118 0.0335 0.2858; neighbours 5 S at 2.40–2.55 Å, 4 Mo at 2.66–2.72 Å
Mo ×2 at 0.4796 0.7011 0.6205; neighbours 5 S at 2.40–2.56 Å, 4 Mo at 2.65–2.70 Å
Mo ×2 at 0.1433 0.3678 0.9552; neighbours 5 S at 2.42–2.57 Å, 4 Mo at 2.61–2.72 Å
Mo ×2 at 0.3537 0.1317 0.0471; neighbours 5 S at 2.40–2.57 Å, 4 Mo at 2.65–2.72 Å
Mo ×2 at 0.0193 0.7995 0.3815; neighbours 5 S at 2.39–2.55 Å, 4 Mo at 2.66–2.71 Å
Mo ×2 at 0.6886 0.4639 0.7127; neighbours 5 S at 2.39–2.56 Å, 4 Mo at 2.64–2.71 Å
Mo ×2 at 0.2085 0.7912 0.2212; neighbours 5 S at 2.40–2.55 Å, 4 Mo at 2.66–2.72 Å
Mo ×2 at 0.8766 0.4545 0.5540; neighbours 5 S at 2.40–2.56 Å, 4 Mo at 2.64–2.70 Å
Mo ×2 at 0.5415 0.1236 0.8859; neighbours 5 S at 2.39–2.55 Å, 4 Mo at 2.67–2.72 Å
Mo ×2 at 0.0628 0.6250 0.2679; neighbours 5 S at 2.40–2.57 Å, 4 Mo at 2.65–2.72 Å
Mo ×2 at 0.7314 0.2906 0.5995; neighbours 5 S at 2.39–2.56 Å, 4 Mo at 2.66–2.70 Å
Mo ×2 at 0.3970 0.9558 0.9349; neighbours 5 S at 2.40–2.56 Å, 4 Mo at 2.65–2.72 Å
S ×2 at 0.9112 0.5423 0.2094; neighbours 4 Mo at 2.45–2.57 Å, 1 Ho at 2.92 Å
S ×2 at 0.5770 0.2104 0.5424; neighbours 4 Mo at 2.43–2.56 Å, 1 Ho at 2.95 Å
S ×2 at 0.2520 0.8760 0.8729; neighbours 4 Mo at 2.41–2.51 Å
S ×2 at 0.9403 0.1837 0.2518; neighbours 4 Mo at 2.44–2.56 Å, 1 Ho at 2.95 Å
S ×2 at 0.6099 0.8505 0.5849; neighbours 4 Mo at 2.45–2.57 Å, 1 Ho at 2.93 Å
S ×2 at 0.9976 0.2348 0.0004; neighbours 3 Mo at 2.39–2.42 Å
S ×2 at 0.2739 0.5189 0.9207; neighbours 4 Mo at 2.44–2.56 Å, 1 Ho at 2.93 Å
S ×2 at 0.6639 0.9053 0.3330; neighbours 3 Mo at 2.39 Å, 1 Ho at 2.68 Å
S ×2 at 0.3339 0.5705 0.6673; neighbours 3 Mo at 2.40 Å, 1 Ho at 2.68 Å
S ×2 at 0.1845 0.3132 0.1300; neighbours 4 Mo at 2.44–2.57 Å, 1 Ho at 2.94 Å
S ×2 at 0.8503 0.9798 0.4624; neighbours 4 Mo at 2.43–2.55 Å, 1 Ho at 2.94 Å
S ×2 at 0.5203 0.6442 0.7963; neighbours 4 Mo at 2.43–2.56 Å, 1 Ho at 2.93 Å
S ×2 at 0.9809 0.8538 0.2105; neighbours 4 Mo at 2.41–2.50 Å
S ×2 at 0.6488 0.5210 0.5367; neighbours 4 Mo at 2.43–2.56 Å, 1 Ho at 2.96 Å
S ×2 at 0.3112 0.1863 0.8720; neighbours 4 Mo at 2.45–2.57 Å, 1 Ho at 2.93 Å
S ×2 at 0.1653 0.9294 0.3356; neighbours 3 Mo at 2.39 Å, 1 Ho at 2.67 Å
S ×2 at 0.8334 0.5950 0.6667; neighbours 3 Mo at 2.39 Å, 1 Ho at 2.68 Å
S ×2 at 0.2331 0.9770 0.0834; neighbours 4 Mo at 2.41–2.50 Å
S ×2 at 0.4981 0.2639 0.9980; neighbours 3 Mo at 2.39 Å, 1 Ho at 2.68 Å
S ×2 at 0.8911 0.6488 0.4143; neighbours 4 Mo at 2.43–2.56 Å, 1 Ho at 2.94 Å
S ×2 at 0.5594 0.3145 0.7457; neighbours 4 Mo at 2.43–2.55 Å, 1 Ho at 2.92 Å
S ×2 at 0.4099 0.0429 0.2100; neighbours 4 Mo at 2.43–2.56 Å, 1 Ho at 2.94 Å
S ×2 at 0.0777 0.7086 0.5450; neighbours 4 Mo at 2.45–2.56 Å, 1 Ho at 2.91 Å
S ×2 at 0.7451 0.3738 0.8758; neighbours 4 Mo at 2.44–2.56 Å, 1 Ho at 2.95 Å
Volume 1586.5 Å³ per formula unit, formation energy −87.42 eV per formula unit

### SrSiO3
Space group Pc (No. 7), 20 atoms in the conventional cell
Cell: a = 5.035 Å, b = 10.272 Å, c = 7.332 Å, β = 90.15 °
Sr ×2 at 0.8207 0.0381 0.9925; neighbours 5 O at 2.42–2.66 Å
Sr ×2 at 0.7572 0.6391 0.1894; neighbours 8 O at 2.43–2.83 Å
Si ×2 at 0.2928 0.1464 0.6964; neighbours 2 O at 1.58–1.61 Å
Si ×2 at 0.7976 0.2944 0.2205; neighbours 4 O at 1.56–1.70 Å
O ×2 at 0.2418 0.7022 0.1778; neighbours 1 Si at 1.58 Å, 2 Sr at 2.53–2.68 Å
O ×2 at 0.6053 0.8859 0.2054; neighbours 1 Si at 1.61 Å, 3 Sr at 2.46–2.65 Å
O ×2 at 0.8317 0.1564 0.3074; neighbours 1 Si at 1.56 Å, 2 Sr at 2.42–2.61 Å
O ×2 at 0.7810 0.7042 0.5083; neighbours 1 Si at 1.56 Å, 2 Sr at 2.43–2.66 Å
O ×2 at 0.6205 0.4076 0.3376; neighbours 1 O at 1.58 Å, 1 Si at 1.70 Å, 2 Sr at 2.70 Å
O ×2 at 0.9332 0.4216 0.3337; neighbours 1 O at 1.58 Å, 1 Si at 1.69 Å, 2 Sr at 2.62–2.83 Å
Volume 94.8 Å³ per formula unit, formation energy −12.27 eV per formula unit

### C3N4O3
Space group P1 (No. 1), 40 atoms in the conventional cell
Cell: a = 4.039 Å, b = 4.354 Å, c = 27.405 Å, α = 92.31 °, β = 92.13 °, γ = 93.78 °
C ×1 at 0.0735 0.7639 0.5666; neighbours 1 O at 1.21 Å, 2 N at 1.38–1.46 Å
C ×1 at 0.7051 0.3782 0.9337; neighbours 1 O at 1.21 Å, 2 N at 1.39–1.44 Å
C ×1 at 0.9247 0.2881 0.4334; neighbours 1 O at 1.21 Å, 2 N at 1.38–1.46 Å
C ×1 at 0.2325 0.5358 0.0690; neighbours 1 O at 1.19 Å, 2 N at 1.35–1.60 Å
C ×1 at 0.8723 0.0378 0.6229; neighbours 2 N at 1.30–1.32 Å, 1 O at 1.40 Å
C ×1 at 0.4644 0.6057 0.8766; neighbours 2 N at 1.30–1.33 Å, 1 O at 1.39 Å
C ×1 at 0.1277 0.0174 0.3769; neighbours 2 N at 1.30–1.33 Å, 1 O at 1.40 Å
C ×1 at 0.5625 0.3949 0.1322; neighbours 2 N at 1.24–1.26 Å
C ×1 at 0.4524 0.5185 0.6957; neighbours 1 O at 1.16 Å, 1 N at 1.24 Å
C ×1 at 0.9985 0.0366 0.8027; neighbours 1 O at 1.16 Å, 1 N at 1.24 Å
C ×1 at 0.5481 0.5371 0.3040; neighbours 1 O at 1.15 Å, 1 N at 1.24 Å
C ×1 at 0.0715 0.9552 0.1973; neighbours 1 O at 1.16 Å, 1 N at 1.22 Å
N ×1 at 0.8261 0.9480 0.5438; neighbours 1 O at 1.31 Å, 1 C at 1.46 Å
N ×1 at 0.4964 0.5964 0.9561; neighbours 1 O at 1.32 Å, 1 C at 1.44 Å
N ×1 at 0.1701 0.1027 0.4561; neighbours 1 O at 1.31 Å, 1 C at 1.46 Å
N ×1 at 0.3903 0.2515 0.0414; neighbours 1 O at 1.18 Å, 1 C at 1.60 Å
N ×1 at 0.0875 0.8318 0.6163; neighbours 2 C at 1.30–1.38 Å
N ×1 at 0.6762 0.3977 0.8833; neighbours 2 C at 1.30–1.39 Å
N ×1 at 0.9129 0.2233 0.3835; neighbours 2 C at 1.30–1.38 Å
N ×1 at 0.3666 0.5776 0.1147; neighbours 2 C at 1.26–1.35 Å
N ×1 at 0.7998 0.1684 0.6653; neighbours 1 C at 1.32 Å, 1 N at 1.34 Å
N ×1 at 0.3596 0.6999 0.8333; neighbours 1 C at 1.33 Å, 1 N at 1.34 Å
N ×1 at 0.2019 0.8881 0.3344; neighbours 1 C at 1.33 Å, 1 N at 1.34 Å
N ×1 at 0.7201 0.3072 0.1681; neighbours 1 C at 1.24 Å, 1 N at 1.37 Å
N ×1 at 0.5670 0.3727 0.6613; neighbours 1 C at 1.24 Å, 1 N at 1.34 Å
N ×1 at 0.1368 0.9126 0.8371; neighbours 1 C at 1.24 Å, 1 N at 1.34 Å
N ×1 at 0.4329 0.6835 0.3385; neighbours 1 C at 1.24 Å, 1 N at 1.34 Å
N ×1 at 0.9194 0.0649 0.1634; neighbours 1 C at 1.22 Å, 1 N at 1.37 Å
O ×1 at 0.2342 0.5893 0.5434; neighbours 1 C at 1.21 Å
O ×1 at 0.8725 0.2139 0.9574; neighbours 1 C at 1.21 Å
O ×1 at 0.7628 0.4616 0.4566; neighbours 1 C at 1.21 Å
O ×1 at 0.0249 0.6656 0.0477; neighbours 1 C at 1.19 Å
O ×1 at 0.7114 0.1144 0.5792; neighbours 1 N at 1.31 Å, 1 C at 1.40 Å
O ×1 at 0.3492 0.7314 0.9196; neighbours 1 N at 1.32 Å, 1 C at 1.39 Å
O ×1 at 0.2862 0.9377 0.4205; neighbours 1 N at 1.31 Å, 1 C at 1.40 Å
O ×1 at 0.5808 0.1376 0.0676; neighbours 1 N at 1.18 Å
O ×1 at 0.3155 0.6749 0.7223; neighbours 1 C at 1.16 Å
O ×1 at 0.8438 0.1780 0.7765; neighbours 1 C at 1.16 Å
O ×1 at 0.6869 0.3790 0.2781; neighbours 1 C at 1.15 Å
O ×1 at 0.2353 0.8210 0.2238; neighbours 1 C at 1.16 Å
Volume 120.0 Å³ per formula unit, formation energy 2.05 eV per formula unit